Crystal structure (computed, machine-learned potential, ±3 kJ/mol per atom)

### LiBiP2O7
Space group P2_1 (No. 4), 22 atoms in the conventional cell
Cell: a = 4.795 Å, b = 8.650 Å, c = 6.832 Å, β = 108.25 °
Li ×2 at 0.5203 0.8002 0.9008; neighbours 4 O at 1.82–2.04 Å
Bi ×2 at 0.4057 0.9828 0.3247; neighbours 6 O at 2.14–2.87 Å
P ×2 at 0.0157 0.7166 0.4618; neighbours 4 O at 1.51–1.61 Å
P ×2 at 0.8601 0.1245 0.9196; neighbours 4 O at 1.48–1.61 Å
O ×2 at 0.0899 0.6001 0.3013; neighbours 2 P at 1.61 Å
O ×2 at 0.7241 0.6695 0.4838; neighbours 1 P at 1.51 Å, 1 Bi at 2.28 Å
O ×2 at 0.2732 0.7010 0.6566; neighbours 1 P at 1.51 Å, 1 Li at 1.92 Å, 1 Bi at 2.41 Å
O ×2 at 0.7174 0.2814 0.9181; neighbours 1 P at 1.52 Å, 1 Li at 1.93 Å, 1 Bi at 2.35 Å
O ×2 at 0.6857 0.9916 0.9515; neighbours 1 P at 1.48 Å, 1 Li at 1.82 Å
O ×2 at 0.8236 0.6302 0.9256; neighbours 1 P at 1.55 Å, 1 Li at 2.04 Å, 1 Bi at 2.14 Å
O ×2 at 0.0092 0.3786 0.6303; neighbours 1 P at 1.53 Å, 2 Bi at 2.29–2.87 Å
Volume 134.6 Å³ per formula unit, formation energy -2442 kJ/mol